# Relaxed crystal structures (calculated, ±5 kJ/mol per atom)

### MnZn3
Space group R-3m (No. 166), 12 atoms in the conventional cell
Cell: a = 2.759 Å, c = 26.591 Å
Mn ×3 at 0.0000 0.0000 0.0000; neighbours 6 Zn at 2.70 Å, 6 Mn at 2.76 Å
Zn ×6 at 0.6667 0.3333 0.0821; neighbours 3 Mn at 2.70 Å, 9 Zn at 2.76 Å
Zn ×3 at 0.3333 0.6667 0.1667; neighbours 12 Zn at 2.76 Å
Volume 58.4 Å³ per formula unit, formation energy 8 kJ/mol

### MgWSi2O6
Space group C2/c (No. 15), 40 atoms in the conventional cell
Cell: a = 10.073 Å, b = 8.646 Å, c = 4.807 Å, β = 100.73 °
Mg ×4 at 0.5000 0.2350 0.2500; neighbours 6 O at 2.00–2.24 Å
Si ×8 at 0.3133 0.0935 0.6993; neighbours 4 O at 1.59–1.67 Å
W ×4 at 0.5000 0.4333 0.7500; neighbours 6 O at 2.17–2.23 Å, 2 W at 2.67 Å
O ×8 at 0.3656 0.0616 0.3966; neighbours 2 Si at 1.66 Å, 1 Mg at 2.22 Å
O ×8 at 0.3848 0.2392 0.8629; neighbours 1 Si at 1.59 Å, 1 Mg at 2.00 Å, 1 W at 2.17 Å
O ×8 at 0.1509 0.9017 0.1341; neighbours 1 Si at 1.61 Å, 2 W at 2.18–2.23 Å, 1 Mg at 2.24 Å
Volume 102.8 Å³ per formula unit, formation energy -2441 kJ/mol

### PrSBr
Space group Pbca (No. 61), 24 atoms in the conventional cell
Cell: a = 6.857 Å, b = 13.648 Å, c = 7.045 Å
Pr ×8 at 0.7590 0.5926 0.9648; neighbours 4 S at 2.79 Å, 3 Br at 3.01–3.17 Å
S ×8 at 0.4987 0.9739 0.7408; neighbours 4 Pr at 2.79 Å
Br ×8 at 0.6548 0.7061 0.6080; neighbours 3 Pr at 3.01–3.17 Å
Volume 82.4 Å³ per formula unit, formation energy -672 kJ/mol

* * *

# Relaxed crystal structures (±0.7 kcal/mol per atom)

### NaNb2PS10
Space group C2/c (No. 15), 112 atoms in the conventional cell
Cell: a = 24.607 Å, b = 7.810 Å, c = 12.845 Å, β = 90.98 °
Na ×8 at 0.5576 0.4949 0.6161; neighbours 7 S at 2.79–3.37 Å
Nb ×8 at 0.8582 0.5664 0.7781; neighbours 8 S at 2.47–2.65 Å, 1 Nb at 2.86 Å
Nb ×8 at 0.8578 0.5599 0.4871; neighbours 8 S at 2.46–2.66 Å, 1 Nb at 2.86 Å
P ×8 at 0.8958 0.1062 0.1301; neighbours 4 S at 1.99–2.07 Å
S ×8 at 0.8487 0.1119 0.9980; neighbours 1 P at 2.04 Å, 1 Nb at 2.58 Å, 1 Na at 2.90 Å
S ×8 at 0.7122 0.9503 0.3699; neighbours 1 S at 2.06 Å, 2 Nb at 2.54 Å
S ×8 at 0.9293 0.6502 0.6342; neighbours 1 P at 2.07 Å, 2 Nb at 2.65 Å
S ×8 at 0.7141 0.8838 0.6438; neighbours 1 S at 2.02 Å, 2 Nb at 2.46–2.50 Å
S ×8 at 0.7866 0.3700 0.4049; neighbours 1 S at 2.02 Å, 2 Nb at 2.47–2.51 Å
S ×8 at 0.9319 0.3860 0.8521; neighbours 1 S at 2.04 Å, 2 Nb at 2.47–2.57 Å, 1 Na at 3.09 Å
S ×8 at 0.9311 0.6219 0.9199; neighbours 1 S at 2.04 Å, 2 Nb at 2.46–2.57 Å, 1 Na at 2.96 Å
S ×8 at 0.9483 0.9121 0.1278; neighbours 1 P at 1.99 Å, 3 Na at 2.79–3.37 Å
S ×8 at 0.8503 0.1047 0.2613; neighbours 1 P at 2.04 Å, 1 Nb at 2.58 Å, 1 Na at 2.85 Å
S ×8 at 0.8414 0.3479 0.6337; neighbours 1 S at 2.06 Å, 2 Nb at 2.55 Å
Volume 308.5 Å³ per formula unit, formation energy -262 kcal/mol

---

### NaS2
Space group I-42d (No. 122), 48 atoms in the conventional cell
Cell: a = 9.535 Å, c = 11.626 Å
Na ×8 at 0.5000 0.5000 0.8268; neighbours 8 S at 2.81–3.50 Å
Na ×8 at 0.2500 0.2730 0.3750; neighbours 8 S at 2.86–3.42 Å
S ×16 at 0.2515 0.0329 0.2032; neighbours 1 S at 2.08 Å, 5 Na at 2.81–3.50 Å
S ×16 at 0.1152 0.1466 0.0995; neighbours 2 S at 2.06–2.08 Å, 3 Na at 3.01–3.42 Å
Volume 66.1 Å³ per formula unit, formation energy -50 kcal/mol

---

### Fe2OF3
Space group C2 (No. 5), 48 atoms in the conventional cell
Cell: a = 9.144 Å, b = 6.544 Å, c = 9.137 Å, β = 95.85 °
Fe ×4 at 0.3749 0.5250 0.3752; neighbours 2 O at 1.86 Å, 4 F at 1.99–2.18 Å
Fe ×4 at 0.1244 0.5023 0.1251; neighbours 2 O at 1.90 Å, 4 F at 1.99–2.08 Å
Fe ×2 at 0.0000 0.4880 0.5000; neighbours 1 O at 1.94 Å, 5 F at 2.04–2.09 Å
Fe ×4 at 0.2517 0.4754 0.7506; neighbours 1 O at 1.93 Å, 5 F at 2.06–2.09 Å
Fe ×2 at 0.0000 0.0363 0.0000; neighbours 1 O at 1.92 Å, 5 F at 2.08 Å
O ×4 at 0.2482 0.6810 0.2472; neighbours 3 Fe at 1.86–1.93 Å
O ×2 at 0.0000 0.1914 0.5000; neighbours 3 Fe at 1.88–1.94 Å
O ×2 at 0.0000 0.3296 0.0000; neighbours 3 Fe at 1.90–1.92 Å
F ×2 at 0.0000 0.7994 0.5000; neighbours 3 Fe at 2.04–2.13 Å
F ×4 at 0.2467 0.2908 0.2515; neighbours 3 Fe at 2.06–2.18 Å
F ×4 at 0.4810 0.4904 0.7718; neighbours 3 Fe at 1.99–2.10 Å
F ×4 at 0.2300 0.4922 0.5212; neighbours 3 Fe at 1.99–2.09 Å
F ×4 at 0.9765 0.5074 0.2711; neighbours 3 Fe at 1.99–2.09 Å
F ×4 at 0.7280 0.5045 0.0213; neighbours 3 Fe at 1.99–2.08 Å
F ×2 at 0.0000 0.7174 0.0000; neighbours 3 Fe at 2.08 Å
Volume 68.0 Å³ per formula unit, formation energy -312 kcal/mol